Isostructural Q2B, Q = Cr, Mo and W, I4/mcm (No. 140) (calculated, ±0.05 eV per atom)

Cr2B: a 5.164 Å; c 4.291 Å; volume per formula unit 28.6 Å³; Q–B distance 2.20 Å; formation energy -0.98 eV per formula unit. Mo2B: a 5.543 Å; c 4.711 Å; volume per formula unit 36.2 Å³; Q–B distance 2.37 Å; formation energy -0.98 eV per formula unit. W2B: a 5.562 Å; c 4.732 Å; volume per formula unit 36.6 Å³; Q–B distance 2.38 Å; formation energy -0.79 eV per formula unit.


Relaxed crystal structures (±1.2 kcal/mol per atom)

ZrRh3B
Space group Pm-3m (No. 221), 5 atoms in the conventional cell
Cell: a = 4.091 Å
Zr ×1 at 0.0000 0.0000 0.0000
B ×1 at 0.5000 0.5000 0.5000
Rh ×3 at 0.0000 0.5000 0.5000
Volume 68.5 Å³ per formula unit, formation energy -87 kcal/mol

Ru11B8
Space group Pbam (No. 55), 38 atoms in the conventional cell
Cell: a = 11.576 Å, b = 11.809 Å, c = 2.856 Å
B ×4 at 0.1463 0.0178 0.5000
B ×4 at 0.3769 0.1880 0.0000
B ×4 at 0.1471 0.3143 0.5000
B ×4 at 0.2957 0.2325 0.5000
Ru ×2 at 0.0000 0.0000 0.0000
Ru ×4 at 0.2840 0.3832 0.0000
Ru ×4 at 0.0431 0.3963 0.0000
Ru ×4 at 0.1671 0.1689 0.0000
Ru ×4 at 0.4688 0.3003 0.5000
Ru ×4 at 0.3358 0.0464 0.5000
Volume 195.2 Å³ per formula unit, formation energy -43 kcal/mol

Ru7B3
Space group P6_3mc (No. 186), 20 atoms in the conventional cell
Cell: a = 7.423 Å, c = 4.720 Å
B ×6 at 0.1902 0.8098 0.8348
Ru ×6 at 0.1226 0.8774 0.2441
Ru ×2 at 0.3333 0.6667 0.0776
Ru ×6 at 0.4577 0.5423 0.5659
Volume 112.6 Å³ per formula unit, formation energy -27 kcal/mol

RuB
Space group Cmcm (No. 63), 8 atoms in the conventional cell
Cell: a = 2.823 Å, b = 7.750 Å, c = 3.508 Å
B ×4 at 0.5000 0.4214 0.2500
Ru ×4 at 0.5000 0.1369 0.2500
Volume 19.2 Å³ per formula unit, formation energy -9 kcal/mol

Ru3B
Space group P6_3/m (No. 176), 8 atoms in the conventional cell
Cell: a = 5.272 Å, c = 3.943 Å
B ×2 at 0.6667 0.3333 0.2500
Ru ×6 at 0.3516 0.2785 0.7500
Volume 47.4 Å³ per formula unit, formation energy 8 kcal/mol

Ru2B3
Space group P6_3/mmc (No. 194), 10 atoms in the conventional cell
Cell: a = 2.896 Å, c = 12.791 Å
B ×2 at 0.6667 0.3333 0.2500
B ×4 at 0.3333 0.6667 0.5308
Ru ×4 at 0.3333 0.6667 0.3600
Volume 46.5 Å³ per formula unit, formation energy -32 kcal/mol


Relaxed crystal structures (±5 kJ/mol per atom)

### Sc3InB
Space group Pm-3m (No. 221), 5 atoms in the conventional cell
Cell: a = 4.660 Å
Sc ×3 at 0.5000 0.0000 0.0000; neighbours 2 B at 2.33 Å, 4 In at 3.29 Å, 8 Sc at 3.29 Å
In ×1 at 0.5000 0.5000 0.5000; neighbours 12 Sc at 3.29 Å
B ×1 at 0.0000 0.0000 0.0000; neighbours 6 Sc at 2.33 Å
Volume 101.2 Å³ per formula unit, formation energy -220 kJ/mol
Same arrangement of atoms: Pr3AlN, Ni3SnN, Mn3AuN, Cu3RhN

### KIr2B
Space group P1 (No. 1), 4 atoms in the conventional cell
Cell: a = 3.561 Å, b = 3.906 Å, c = 6.121 Å, α = 89.74 °, β = 75.54 °, γ = 89.99 °
K ×1 at 0.4761 0.1242 0.4709; neighbours 9 Ir at 3.18–3.92 Å, 4 B at 3.45 Å, 4 K at 3.56–3.91 Å
B ×1 at 0.1391 0.6248 0.0941; neighbours 4 Ir at 2.02 Å, 4 K at 3.45 Å
Ir ×1 at 0.7098 0.6257 0.9285; neighbours 2 B at 2.03 Å, 4 Ir at 2.68 Å, 6 K at 3.67–3.92 Å
Ir ×1 at 0.1751 0.1253 0.0065; neighbours 2 B at 2.02 Å, 4 Ir at 2.68 Å, 3 K at 3.18–3.28 Å
Volume 82.5 Å³ per formula unit, formation energy 160 kJ/mol

### LaIr2B2
Space group I4_1/amd (No. 141), 40 atoms in the conventional cell, origin choice 2
Cell: a = 6.549 Å, c = 13.993 Å
La ×8 at 0.0000 0.5000 0.5000; neighbours 4 B at 2.90 Å, 8 Ir at 3.08–3.53 Å, 6 La at 3.27–4.20 Å
B ×16 at 0.6368 0.7500 0.4815; neighbours 1 B at 1.79 Å, 5 Ir at 2.17–2.32 Å, 2 La at 2.90 Å
Ir ×16 at 0.5000 0.0364 0.4072; neighbours 5 B at 2.17–2.32 Å, 4 Ir at 2.64–2.80 Å, 4 La at 3.08–3.53 Å
Volume 75.0 Å³ per formula unit, formation energy -133 kJ/mol
Same arrangement of atoms: NdIr2B2, TbIr2B2, SmIr2B2, PrIr2B2

### LaIr3B2
Space group P6/mmm (No. 191), 6 atoms in the conventional cell
Cell: a = 5.544 Å, c = 3.092 Å
La ×1 at 0.0000 0.0000 0.0000; neighbours 2 La at 3.09 Å, 12 Ir at 3.17 Å, 6 B at 3.20 Å
B ×2 at 0.6667 0.3333 0.0000; neighbours 6 Ir at 2.23 Å, 3 La at 3.20 Å
Ir ×3 at 0.5000 0.5000 0.5000; neighbours 4 B at 2.23 Å, 6 Ir at 2.77–3.09 Å, 4 La at 3.17 Å
Volume 82.3 Å³ per formula unit, formation energy -345 kJ/mol
Same arrangement of atoms: YRu3B2, PrRu3B2, URu3B2, SmRh3B2

### LaIr4B4
Space group P4_2/n (No. 86), 18 atoms in the conventional cell, origin choice 2
Cell: a = 7.672 Å, c = 3.951 Å
La ×2 at 0.2500 0.2500 0.7500; neighbours 12 B at 2.92–3.43 Å, 12 Ir at 3.17–3.65 Å, 2 La at 3.95 Å
B ×8 at 0.0916 0.9706 0.1448; neighbours 1 B at 1.87 Å, 4 Ir at 2.10–2.16 Å, 3 La at 2.92–3.43 Å
Ir ×8 at 0.4073 0.6407 0.6441; neighbours 4 B at 2.10–2.16 Å, 6 Ir at 2.82–2.94 Å, 3 La at 3.17–3.65 Å
Volume 116.3 Å³ per formula unit, formation energy -452 kJ/mol
Same arrangement of atoms: EuIr4B4, YIr4B4, TbIr4B4, PrIr4B4

### LiIr4B4
Space group C2/c (No. 15), 36 atoms in the conventional cell
Cell: a = 7.818 Å, b = 10.698 Å, c = 5.426 Å, β = 119.45 °
Li ×4 at 0.0000 0.0818 0.7500; neighbours 2 B at 2.23 Å, 8 Ir at 2.56–3.15 Å
B ×8 at 0.0788 0.6449 0.4350; neighbours 1 B at 1.76 Å, 6 Ir at 2.09–2.41 Å
B ×8 at 0.6276 0.6094 0.3721; neighbours 1 B at 1.77 Å, 4 Ir at 2.11–2.27 Å, 1 Li at 2.23 Å
Ir ×8 at 0.1867 0.5047 0.7470; neighbours 5 B at 2.10–2.41 Å, 2 Li at 2.58–2.78 Å, 6 Ir at 2.71–2.93 Å
Ir ×8 at 0.7202 0.7528 0.7241; neighbours 5 B at 2.09–2.33 Å, 2 Li at 2.56–3.15 Å, 6 Ir at 2.69–3.50 Å
Volume 98.8 Å³ per formula unit, formation energy -117 kJ/mol


Relaxed crystal structures (±0.05 eV/atom)

BeTaB
Space group P-6m2 (No. 187), 3 atoms in the conventional cell
Cell: a = 3.242 Å, c = 3.238 Å
Ta ×1; neighbours 6 B at 2.47 Å, 6 Be at 2.47 Å, 8 Ta at 3.24 Å
Be ×1; neighbours 3 B at 1.87 Å, 6 Ta at 2.47 Å
B ×1; neighbours 3 Be at 1.87 Å, 6 Ta at 2.47 Å
Volume 29.5 Å³ per formula unit, formation energy -0.720 eV/atom

BeTiB
Space group P-6m2 (No. 187), 3 atoms in the conventional cell
Cell: a = 3.273 Å, c = 3.126 Å
Ti ×1; neighbours 6 B at 2.45 Å, 6 Be at 2.45 Å, 8 Ti at 3.13–3.27 Å
Be ×1; neighbours 3 B at 1.89 Å, 6 Ti at 2.45 Å
B ×1; neighbours 3 Be at 1.89 Å, 6 Ti at 2.45 Å
Volume 29.0 Å³ per formula unit, formation energy -0.544 eV/atom

BBi
Space group P6_3mc (No. 186), 4 atoms in the conventional cell
Cell: a = 3.832 Å, c = 6.300 Å
Bi ×2; neighbours 4 B at 2.35 Å
B ×2; neighbours 4 Bi at 2.35 Å
Volume 40.1 Å³ per formula unit, formation energy 0.788 eV/atom

B6Bi
Space group Pm-3m (No. 221), 7 atoms in the conventional cell
Cell: a = 4.217 Å
Bi ×1
B ×6; neighbours 5 B at 1.70–1.78 Å
Volume 75.0 Å³ per formula unit, formation energy 0.356 eV/atom

BBi
Space group F-43m (No. 216), 8 atoms in the conventional cell
Cell: a = 5.431 Å
Bi ×4; neighbours 4 B at 2.35 Å
B ×4; neighbours 4 Bi at 2.35 Å
Volume 40.1 Å³ per formula unit, formation energy 0.785 eV/atom

B5Bi
Space group P1 (No. 1), 24 atoms in the conventional cell
Cell: a = 6.959 Å, b = 6.992 Å, c = 7.005 Å, α = 83.64 °, β = 70.15 °, γ = 70.81 °
Bi ×1; neighbours 3 B at 2.33–2.57 Å, 2 Bi at 3.14–3.27 Å
Bi ×1; neighbours 3 B at 2.24–2.89 Å, 2 Bi at 3.12–3.14 Å
Bi ×1; neighbours 4 B at 2.37–2.69 Å
Bi ×1; neighbours 3 B at 2.39–2.45 Å, 2 Bi at 3.12–3.27 Å
B ×1; neighbours 5 B at 1.67–1.91 Å, 1 Bi at 2.33 Å
B ×1; neighbours 6 B at 1.80–1.92 Å, 1 Bi at 2.57 Å
B ×1; neighbours 5 B at 1.69–1.88 Å, 1 Bi at 2.39 Å
B ×1; neighbours 5 B at 1.73–1.99 Å, 1 Bi at 2.57 Å
B ×1; neighbours 5 B at 1.67–1.76 Å
B ×1; neighbours 5 B at 1.70–1.82 Å
B ×1; neighbours 5 B at 1.67–1.88 Å, 1 Bi at 2.24 Å
B ×1; neighbours 5 B at 1.72–1.99 Å, 1 Bi at 2.40 Å
B ×1; neighbours 6 B at 1.67–1.97 Å
B ×1; neighbours 6 B at 1.65–1.97 Å, 1 Bi at 2.89 Å
B ×1; neighbours 6 B at 1.65–1.88 Å
B ×1; neighbours 6 B at 1.67–1.90 Å
B ×1; neighbours 5 B at 1.74–1.86 Å, 1 Bi at 2.50 Å
B ×1; neighbours 5 B at 1.70–1.82 Å, 1 Bi at 2.39 Å
B ×1; neighbours 6 B at 1.68–1.86 Å
B ×1; neighbours 5 B at 1.74–1.83 Å, 1 Bi at 2.37 Å
B ×1; neighbours 5 B at 1.68–1.91 Å, 1 Bi at 2.45 Å
B ×1; neighbours 5 B at 1.69–1.86 Å, 1 Bi at 2.28 Å
B ×1; neighbours 6 B at 1.77–1.92 Å, 1 Bi at 2.69 Å
B ×1; neighbours 6 B at 1.68–1.88 Å
Volume 75.7 Å³ per formula unit, formation energy 0.465 eV/atom

CaBBi
Space group R3m (No. 160), 9 atoms in the conventional cell
Cell: a = 3.803 Å, c = 16.218 Å
Ca ×3; neighbours 3 B at 2.87 Å, 4 Bi at 2.98–3.27 Å, 6 Ca at 3.80 Å
Bi ×3; neighbours 3 B at 2.47 Å, 4 Ca at 2.98–3.27 Å
B ×3; neighbours 3 Bi at 2.47 Å, 3 Ca at 2.87 Å
Volume 67.7 Å³ per formula unit, formation energy 0.156 eV/atom

CaGaBiB2O7
Space group P1 (No. 1), 48 atoms in the conventional cell
Cell: a = 7.416 Å, b = 7.501 Å, c = 10.282 Å, α = 91.76 °, β = 92.23 °, γ = 91.02 °
Ca ×1; neighbours 8 O at 2.39–2.99 Å
Ca ×1; neighbours 8 O at 2.32–3.04 Å
Ca ×1; neighbours 7 O at 2.31–2.87 Å
Ca ×1; neighbours 7 O at 2.27–2.73 Å
Ga ×1; neighbours 4 O at 1.83–1.85 Å
Ga ×1; neighbours 5 O at 1.86–2.07 Å
Ga ×1; neighbours 5 O at 1.84–1.98 Å
Ga ×1; neighbours 4 O at 1.94–2.13 Å
Bi ×1; neighbours 5 O at 2.29–2.81 Å
Bi ×1; neighbours 6 O at 2.12–2.75 Å
Bi ×1; neighbours 8 O at 2.17–2.79 Å
Bi ×1; neighbours 7 O at 2.27–2.78 Å
B ×1; neighbours 4 O at 1.43–1.52 Å
B ×1; neighbours 4 O at 1.44–1.51 Å
B ×1; neighbours 4 O at 1.45–1.49 Å
B ×1; neighbours 4 O at 1.44–1.53 Å
B ×1; neighbours 2 O at 1.36 Å
B ×1; neighbours 1 O at 1.26 Å
B ×1; neighbours 1 O at 1.31 Å, 1 B at 1.75 Å
B ×1; neighbours 2 O at 1.34–1.38 Å, 1 B at 1.75 Å
O ×1; neighbours 1 B at 1.45 Å, 2 Bi at 2.27–2.79 Å, 1 Ca at 2.32 Å
O ×1; neighbours 1 B at 1.44 Å, 2 Bi at 2.38–2.65 Å, 1 Ca at 2.39 Å
O ×1; neighbours 1 B at 1.52 Å, 1 Ga at 1.86 Å, 1 Bi at 2.40 Å, 1 Ca at 2.79 Å
O ×1; neighbours 1 B at 1.51 Å, 1 Ga at 1.92 Å, 1 Bi at 2.17 Å, 1 Ca at 2.81 Å
O ×1; neighbours 1 B at 1.51 Å, 1 Ga at 1.85 Å, 1 Bi at 2.36 Å, 1 Ca at 2.48 Å
O ×1; neighbours 1 B at 1.49 Å, 1 Ga at 1.84 Å, 1 Ca at 2.44 Å, 1 Bi at 2.51 Å
O ×1; neighbours 2 B at 1.46 Å, 2 Ca at 2.41 Å
O ×1; neighbours 2 B at 1.46 Å, 2 Ca at 2.32–2.87 Å
O ×1; neighbours 1 B at 1.48 Å, 1 Ga at 1.89 Å, 1 Bi at 2.35 Å, 1 Ca at 2.46 Å
O ×1; neighbours 1 B at 1.53 Å, 1 Ga at 1.84 Å, 1 Bi at 2.29 Å, 1 Ca at 2.52 Å
O ×1; neighbours 1 B at 1.49 Å, 1 Ga at 1.83 Å, 1 Ca at 2.35 Å, 1 Bi at 2.75 Å
O ×1; neighbours 1 B at 1.48 Å, 1 Ga at 1.90 Å, 1 Bi at 2.12 Å
O ×1; neighbours 1 B at 1.43 Å, 1 Bi at 2.12 Å, 1 Ca at 2.32 Å
O ×1; neighbours 1 B at 1.44 Å, 1 Bi at 2.21 Å, 1 Ca at 2.31 Å
O ×1; neighbours 1 B at 1.31 Å, 1 Ga at 1.98 Å, 1 Bi at 2.72 Å, 1 Ca at 2.99 Å
O ×1; neighbours 1 B at 1.38 Å, 1 Ga at 1.94 Å, 1 Ca at 2.46 Å
O ×1; neighbours 1 O at 1.48 Å, 1 Ga at 2.07 Å, 1 Ca at 2.30 Å, 1 Bi at 2.34 Å
O ×1; neighbours 1 O at 1.48 Å, 1 Ga at 2.04 Å, 1 Ca at 2.63 Å, 1 Bi at 2.68 Å
O ×1; neighbours 1 O at 1.49 Å, 1 Ga at 1.84 Å, 1 Ca at 2.42 Å, 1 Bi at 2.81 Å
O ×1; neighbours 1 O at 1.49 Å, 1 Ca at 2.27 Å, 1 Bi at 2.75 Å
O ×1; neighbours 1 B at 1.36 Å, 1 Ga at 1.88 Å, 1 Ca at 2.60 Å
O ×1; neighbours 1 B at 1.34 Å, 2 Bi at 2.32–2.72 Å, 1 Ca at 3.04 Å
O ×1; neighbours 1 O at 1.47 Å, 1 Bi at 2.27 Å, 1 Ca at 2.45 Å
O ×1; neighbours 1 O at 1.55 Å, 1 Ga at 1.87 Å, 1 Ca at 2.48 Å, 1 Bi at 2.78 Å
O ×1; neighbours 1 O at 1.55 Å, 1 Ga at 1.97 Å, 1 Ca at 2.44 Å, 1 Bi at 2.71 Å
O ×1; neighbours 1 O at 1.47 Å, 1 Ga at 2.13 Å, 1 Bi at 2.42 Å, 1 Ca at 2.47 Å
O ×1; neighbours 1 B at 1.36 Å, 1 Bi at 2.35 Å, 2 Ca at 2.47–2.53 Å
O ×1; neighbours 1 B at 1.26 Å, 1 Ga at 2.01 Å, 1 Ca at 2.73 Å
Volume 142.8 Å³ per formula unit, formation energy -1.918 eV/atom


Relaxed crystal structures (±6 kJ/mol per atom)

TcB
Space group Pm-3m (No. 221), 2 atoms in the conventional cell
Cell: a = 2.711 Å
Tc ×1 at 0.5000 0.5000 0.5000
B ×1 at 0.0000 0.0000 0.0000
Volume 19.9 Å³ per formula unit, formation energy 31 kJ/mol

---

ZrBTe
Space group Cm (No. 8), 6 atoms in the conventional cell
Cell: a = 6.684 Å, b = 3.480 Å, c = 5.005 Å, β = 105.08 °
Zr ×2 at 0.2695 0.0000 0.8147
B ×2 at 0.4866 0.5000 0.0501
Te ×2 at 0.4940 0.0000 0.3852
Volume 56.2 Å³ per formula unit, formation energy -3 kJ/mol

---

Th2B15
Space group P4/mmm (No. 123), 34 atoms in the conventional cell
Cell: a = 4.104 Å, c = 20.494 Å
Th ×2 at 0.5000 0.5000 0.1957
Th ×2 at 0.5000 0.5000 0.3987
B ×2 at 0.0000 0.0000 0.1609
B ×2 at 0.0000 0.0000 0.3607
B ×2 at 0.0000 0.0000 0.5604
B ×2 at 0.0000 0.0000 0.7599
B ×2 at 0.0000 0.0000 0.9597
B ×8 at 0.0000 0.7008 0.1005
B ×8 at 0.0000 0.6976 0.3000
B ×4 at 0.0000 0.6974 0.5000
Volume 172.6 Å³ per formula unit, formation energy -596 kJ/mol

---

ThB12
Space group Fm-3m (No. 225), 52 atoms in the conventional cell
Cell: a = 7.570 Å
Th ×4 at 0.0000 0.5000 0.5000
B ×48 at 0.8311 0.1689 0.5000
Volume 108.5 Å³ per formula unit, formation energy -329 kJ/mol